Relaxed crystal structure (calculated, ±4 kJ/mol per atom)

NaBa2UO6
Space group C2/m (No. 12), 20 atoms in the conventional cell
Cell: a = 10.523 Å, b = 5.932 Å, c = 6.186 Å, β = 124.94 °
Ba ×4 at 0.7567 0.5000 0.2638
Na ×2 at 0.5000 0.5000 0.5000
U ×2 at 0.5000 0.0000 0.0000
O ×4 at 0.7315 0.0000 0.1593
O ×8 at 0.5443 0.2316 0.2776
Volume 158.3 Å³ per formula unit, formation energy -2822 kJ/mol